## Polymorphs of MnFe3P4O16 (computed, from a machine-learned potential, ±16 kJ/mol)

a) Pc, 267.8 Å³ per formula unit, energy above the lowest 0.6 kJ/mol; a = 7.497 Å, b = 9.728 Å, c = 7.485 Å, β = 101.1 °
   Mn: 6 O at 1.85–2.25 Å
   Fe: 6 O at 1.90–2.14 Å
   P: 4 O at 1.51–1.57 Å
   O: 1 P at 1.51–1.57 Å, 0 to 2 Mn at 1.85–2.25 Å, 0 to 2 Fe at 1.90–2.14 Å

b) Pmn2_1, 267.5 Å³ per formula unit, energy above the lowest 0.0 kJ/mol; a = 11.563 Å, b = 4.758 Å, c = 9.726 Å
   Mn: 6 O at 1.85–2.24 Å
   Fe: 6 O at 1.91–2.14 Å
   P: 4 O at 1.51–1.56 Å
   O: 1 P at 1.51–1.56 Å, 0 to 2 Fe at 1.91–2.14 Å, 0 to 1 Mn at 1.85–2.24 Å

c) Pm, 267.5 Å³ per formula unit, energy above the lowest 0.2 kJ/mol; a = 4.757 Å, b = 5.782 Å, c = 9.727 Å, β = 90.5 °
   Mn: 6 O at 1.85–2.24 Å
   Fe: 6 O at 1.90–2.13 Å
   P: 4 O at 1.50–1.56 Å
   O: 1 P at 1.50–1.56 Å, 0 to 2 Fe at 1.90–2.13 Å, 0 to 1 Mn at 1.85–2.24 Å

## Polymorphs of MnFeBiO5 (±5 kJ/mol)

a) Pbam, 92.0 Å³ per formula unit, energy above the lowest 0.0 kJ/mol
   Mn: 6 O at 1.89–1.92 Å, 1 Mn at 2.82 Å
   Fe: 5 O at 1.89–1.98 Å
   Bi: 8 O at 2.31–2.71 Å
   O: 2 Mn at 1.92 Å, 2 Bi at 2.36–2.43 Å
   O: 2 Fe at 1.98 Å, 2 Bi at 2.39 Å
   O: 1 Fe at 1.89 Å, 2 Mn at 1.89 Å
   O: 1 Mn at 1.89 Å, 1 Fe at 1.96 Å, 2 Bi at 2.31–2.71 Å
b) Pbam, 92.5 Å³ per formula unit, energy above the lowest 53.9 kJ/mol
   Mn: 5 O at 1.77–1.89 Å
   Fe: 6 O at 1.99–2.01 Å
   Bi: 8 O at 2.25–2.78 Å
   O: 1 Mn at 1.77 Å, 2 Fe at 2.01 Å
   O: 2 Fe at 2.00 Å, 2 Bi at 2.31–2.33 Å
   O: 1 Mn at 1.89 Å, 1 Fe at 1.99 Å, 2 Bi at 2.25–2.78 Å
   O: 2 Mn at 1.88 Å, 2 Bi at 2.59 Å

## Polymorphs of MnFeIn (±7 meV/atom)

A) P6_3/mmc, 47.2 Å³ per formula unit, relative energy 0 meV/atom; a = 4.482 Å, c = 5.428 Å
   Mn (0.000, 0.000, 0.500): 2 Mn at 2.71 Å, 6 Fe at 2.92 Å, 6 In at 2.92 Å
   In (0.667, 0.333, 0.750): 5 Fe at 2.59–2.71 Å, 6 Mn at 2.92 Å
   Fe (0.667, 0.333, 0.250): 5 In at 2.59–2.71 Å, 6 Mn at 2.92 Å

B) P-6m2, 46.2 Å³ per formula unit, relative energy 32 meV/atom; a = 4.386 Å, c = 2.776 Å
   Mn (0.333, 0.667, 0.000): 3 Fe at 2.53 Å, 2 Mn at 2.78 Å, 6 In at 2.89 Å
   In (0.000, 0.000, 0.500): 2 In at 2.78 Å, 6 Mn at 2.89 Å, 6 Fe at 2.89 Å
   Fe (0.667, 0.333, 0.000): 3 Mn at 2.53 Å, 2 Fe at 2.78 Å, 6 In at 2.89 Å

## Polymorphs of MnFeP2O8 (±8 kJ/mol)

a) Pmn2_1, 134.4 Å³ per formula unit, relative energy 0.9 kJ/mol
   Mn: 6 O at 1.85–2.25 Å
   Fe: 6 O at 1.90–2.13 Å
   P: 4 O at 1.51–1.56 Å
   O: 1 P at 1.51–1.56 Å, 0 to 2 Mn at 1.85–2.25 Å, 0 to 2 Fe at 1.90–2.13 Å

b) P1, 139.2 Å³ per formula unit, relative energy 75.4 kJ/mol
   Mn: 6 O at 1.84–2.23 Å
   Fe: 6 O at 1.90–2.19 Å
   P: 4 O at 1.48–1.57 Å
   O: 1 P at 1.48–1.57 Å, 0 to 1 Mn at 1.84–2.23 Å, 0 to 2 Fe at 1.90–2.19 Å

c) P2_1/m, 133.3 Å³ per formula unit, relative energy 0.0 kJ/mol
   Mn: 6 O at 1.84–2.23 Å
   Fe: 6 O at 1.92–2.14 Å
   P: 4 O at 1.50–1.56 Å
   O: 1 P at 1.50–1.56 Å, 0 to 1 Fe at 1.92–2.14 Å, 0 to 1 Mn at 1.84–2.23 Å

d) Pm, 133.6 Å³ per formula unit, relative energy 1.3 kJ/mol
   Mn: 6 O at 1.85–2.26 Å
   Fe: 6 O at 1.90–2.16 Å
   P: 4 O at 1.50–1.56 Å
   O: 1 P at 1.50–1.56 Å, 0 to 2 Fe at 1.90–2.16 Å, 0 to 2 Mn at 1.85–2.26 Å